# Crystal structures (calculated, from a machine-learned potential, ±1.2 kcal/mol per atom)

NiC2O4
Space group P2_1/c (No. 14), 14 atoms in the conventional cell
Cell: a = 5.287 Å, b = 4.925 Å, c = 5.965 Å, β = 120.08 °
Ni ×2 at 0.0000 0.5000 0.0000
C ×4 at 0.5453 0.3761 0.0897
O ×4 at 0.1962 0.7102 0.8202
O ×4 at 0.3566 0.2772 0.1321
Volume 67.2 Å³ per formula unit, formation energy -211 kcal/mol

LiCu3C3O9
Space group P1 (No. 1), 32 atoms in the conventional cell
Cell: a = 6.109 Å, b = 7.960 Å, c = 8.106 Å, α = 61.42 °, β = 78.15 °, γ = 85.78 °
Li ×1 at 0.8931 0.9488 0.7082
Li ×1 at 0.5314 0.6727 0.3302
Cu ×1 at 0.8563 0.3662 0.6873
Cu ×1 at 0.3474 0.3714 0.7063
Cu ×1 at 0.1667 0.6155 0.0169
Cu ×1 at 0.6829 0.5307 0.0231
Cu ×1 at 0.7564 0.0572 0.2677
Cu ×1 at 0.2488 0.0571 0.2656
C ×1 at 0.7355 0.6817 0.6193
C ×1 at 0.2272 0.6908 0.6280
C ×1 at 0.0359 0.0166 0.9912
C ×1 at 0.5458 0.0212 0.9932
C ×1 at 0.9820 0.3111 0.3724
C ×1 at 0.4746 0.3001 0.3861
O ×1 at 0.0859 0.9144 0.9136
O ×1 at 0.6278 0.9281 0.9130
O ×1 at 0.2756 0.5753 0.7955
O ×1 at 0.7997 0.5592 0.7805
O ×1 at 0.7077 0.8531 0.5715
O ×1 at 0.1662 0.8579 0.5756
O ×1 at 0.9839 0.1953 0.9039
O ×1 at 0.4757 0.1938 0.9180
O ×1 at 0.7164 0.6000 0.5179
O ×1 at 0.2505 0.6099 0.5182
O ×1 at 0.0271 0.9487 0.1785
O ×1 at 0.5240 0.9437 0.1864
O ×1 at 0.8866 0.2254 0.5497
O ×1 at 0.3808 0.2386 0.5571
O ×1 at 0.0650 0.4758 0.2915
O ×1 at 0.5680 0.4668 0.2797
O ×1 at 0.9910 0.2129 0.2776
O ×1 at 0.4842 0.1891 0.3054
Volume 169.3 Å³ per formula unit, formation energy -482 kcal/mol

Li2CrVO4
Space group Cm (No. 8), 32 atoms in the conventional cell
Cell: a = 9.416 Å, b = 3.995 Å, c = 7.990 Å, β = 115.10 °
Li ×2 at 0.7503 0.0000 0.1249
Li ×2 at 0.2507 0.5000 0.6256
Li ×2 at 0.9977 0.5000 0.2491
Li ×2 at 0.0026 0.5000 0.7510
V ×2 at 0.9999 0.0000 0.5000
V ×2 at 0.5001 0.5000 0.0000
Cr ×2 at 0.2498 0.0000 0.8751
Cr ×2 at 0.7500 0.5000 0.3748
O ×2 at 0.0159 0.0000 0.7590
O ×2 at 0.0162 0.0000 0.2570
O ×2 at 0.4837 0.0000 0.9916
O ×2 at 0.9838 0.5000 0.4921
O ×2 at 0.7386 0.5000 0.1193
O ×2 at 0.2359 0.0000 0.6178
O ×2 at 0.2617 0.5000 0.8807
O ×2 at 0.7635 0.0000 0.3819
Volume 68.0 Å³ per formula unit, formation energy -450 kcal/mol

LiAg2F4
Space group P2_1/c (No. 14), 28 atoms in the conventional cell
Cell: a = 5.963 Å, b = 6.848 Å, c = 10.349 Å, β = 117.19 °
Li ×4 at 0.9124 0.3019 0.0622
Ag ×4 at 0.5355 0.0000 0.7114
Ag ×4 at 0.2631 0.3393 0.4497
F ×4 at 0.7651 0.7189 0.7928
F ×4 at 0.8878 0.1663 0.8953
F ×4 at 0.3360 0.6389 0.4308
F ×4 at 0.2417 0.0401 0.4590
Volume 94.0 Å³ per formula unit, formation energy -264 kcal/mol

Mg6ZnCuO8
Space group P4/mmm (No. 123), 16 atoms in the conventional cell
Cell: a = 4.217 Å, c = 8.321 Å
Mg ×1 at 0.5000 0.5000 0.5000
Mg ×1 at 0.0000 0.0000 0.5000
Mg ×4 at 0.0000 0.5000 0.7526
Zn ×1 at 0.5000 0.5000 0.0000
Cu ×1 at 0.0000 0.0000 0.0000
O ×2 at 0.5000 0.5000 0.7473
O ×2 at 0.0000 0.0000 0.7525
O ×2 at 0.0000 0.5000 0.0000
O ×2 at 0.0000 0.5000 0.5000
Volume 148.0 Å³ per formula unit, formation energy -973 kcal/mol

Pr3Pd20P6
Space group Fm-3m (No. 225), 116 atoms in the conventional cell
Cell: a = 12.179 Å
Pr ×8 at 0.2500 0.7500 0.2500
Pr ×4 at 0.5000 0.5000 0.5000
P ×24 at 0.7627 0.0000 0.0000
Pd ×32 at 0.8856 0.8856 0.8856
Pd ×48 at 0.0000 0.1737 0.6737
Volume 451.6 Å³ per formula unit, formation energy -508 kcal/mol